Relaxed crystal structures (computed, ±0.05 eV per atom)

### Ba2NiUO6
Space group Fm-3m (No. 225), 40 atoms in the conventional cell
Cell: a = 8.301 Å
Ba ×8 at 0.2500 0.7500 0.7500
U ×4 at 0.5000 0.5000 0.0000
Ni ×4 at 0.5000 0.0000 0.0000
O ×24 at 0.5000 0.2505 0.0000
Volume 143.0 Å³ per formula unit, formation energy -30.20 eV per formula unit

### Ba2NiWO6
Space group Fm-3m (No. 225), 40 atoms in the conventional cell
Cell: a = 8.035 Å
Ba ×8 at 0.7500 0.7500 0.7500
Ni ×4 at 0.0000 0.0000 0.0000
W ×4 at 0.0000 0.0000 0.5000
O ×24 at 0.0000 0.7607 0.5000
Volume 129.7 Å³ per formula unit, formation energy -26.56 eV per formula unit

### Ba2Ni3YO7
Space group Cmmm (No. 65), 52 atoms in the conventional cell
Cell: a = 7.647 Å, b = 7.744 Å, c = 11.328 Å
Ba ×8 at 0.2500 0.7500 0.3203
Y ×4 at 0.7500 0.2500 0.0000
Ni ×2 at 0.5000 0.0000 0.5000
Ni ×4 at 0.0000 0.5000 0.1525
Ni ×2 at 0.5000 0.5000 0.5000
Ni ×4 at 0.5000 0.5000 0.1621
O ×4 at 0.5000 0.7500 0.5000
O ×8 at 0.7532 0.5000 0.1241
O ×8 at 0.5000 0.2459 0.1245
O ×4 at 0.5000 0.5000 0.3359
O ×4 at 0.5000 0.0000 0.3346
Volume 167.7 Å³ per formula unit, formation energy -29.13 eV per formula unit

### Ba2Ni3YO7
Space group Fmmm (No. 69), 104 atoms in the conventional cell
Cell: a = 7.651 Å, b = 7.723 Å, c = 22.698 Å
Ba ×16 at 0.2500 0.7500 0.4102
Y ×8 at 0.2500 0.7500 0.2500
Ni ×4 at 0.5000 0.5000 0.0000
Ni ×8 at 0.0000 0.0000 0.3309
Ni ×8 at 0.0000 0.0000 0.1735
Ni ×4 at 0.5000 0.0000 0.0000
O ×8 at 0.0000 0.7499 0.5000
O ×16 at 0.2541 0.0000 0.3120
O ×16 at 0.0000 0.7450 0.3120
O ×8 at 0.0000 0.0000 0.4177
O ×8 at 0.5000 0.0000 0.4169
Volume 167.7 Å³ per formula unit, formation energy -29.13 eV per formula unit

### Ba3Ni3Y5O15
Space group Cm (No. 8), 52 atoms in the conventional cell
Cell: a = 11.704 Å, b = 5.717 Å, c = 11.122 Å, β = 108.70 °
Ba ×2 at 0.9981 0.0000 0.9997
Ba ×2 at 0.5078 0.5000 0.3362
Ba ×2 at 0.9886 0.0000 0.6581
Y ×2 at 0.7935 0.5000 0.2633
Y ×2 at 0.7890 0.5000 0.5952
Y ×2 at 0.7937 0.5000 0.9339
Y ×2 at 0.7063 0.0000 0.0717
Y ×2 at 0.7021 0.0000 0.7343
Ni ×2 at 0.5145 0.0000 0.1750
Ni ×2 at 0.9995 0.5000 0.8344
Ni ×2 at 0.5069 0.0000 0.5002
O ×4 at 0.8763 0.2844 0.4564
O ×4 at 0.8563 0.2631 0.1193
O ×4 at 0.8519 0.2660 0.7838
O ×4 at 0.6392 0.2491 0.1967
O ×4 at 0.6357 0.2435 0.5601
O ×4 at 0.6450 0.2358 0.8831
O ×2 at 0.9976 0.5000 0.0052
O ×2 at 0.9951 0.5000 0.3314
O ×2 at 0.9950 0.5000 0.6614
Volume 352.4 Å³ per formula unit, formation energy -74.73 eV per formula unit

### BaNi10P6
Space group Cmce (No. 64), 68 atoms in the conventional cell
Cell: a = 6.421 Å, b = 16.137 Å, c = 8.728 Å
Ba ×4 at 0.5000 0.5000 0.5000
Ni ×8 at 0.5000 0.2896 0.2957
Ni ×8 at 0.2500 0.3378 0.7500
Ni ×8 at 0.0000 0.0460 0.8813
Ni ×16 at 0.8026 0.3247 0.4711
P ×8 at 0.2500 0.1100 0.7500
P ×8 at 0.5000 0.0895 0.3722
P ×8 at 0.5000 0.2075 0.0742
Volume 226.1 Å³ per formula unit, formation energy -11.48 eV per formula unit

### BaNi2P2
Space group I4/mmm (No. 139), 10 atoms in the conventional cell
Cell: a = 3.907 Å, c = 11.911 Å
Ba ×2 at 0.5000 0.5000 0.5000
Ni ×4 at 0.0000 0.5000 0.2500
P ×4 at 0.5000 0.5000 0.1557
Volume 90.9 Å³ per formula unit, formation energy -4.24 eV per formula unit

### BaNi2P4
Space group Immm (No. 71), 14 atoms in the conventional cell
Cell: a = 5.783 Å, b = 6.443 Å, c = 6.588 Å
Ba ×2 at 0.5000 0.5000 0.0000
Ni ×4 at 0.7349 0.0000 0.0000
P ×4 at 0.0000 0.7464 0.0000
P ×4 at 0.5000 0.0000 0.2624
Volume 122.7 Å³ per formula unit, formation energy -5.10 eV per formula unit


Relaxed crystal structures (±0.05 eV/atom)

Ba6Ni25S27
Space group Pm-3m (No. 221), 58 atoms in the conventional cell
Cell: a = 10.024 Å
Ba ×6 at 0.5000 0.5000 0.8037; neighbours 9 S at 3.04–3.25 Å
Ni ×24 at 0.1334 0.6394 0.1334; neighbours 4 S at 2.22–2.25 Å
Ni ×1 at 0.0000 0.0000 0.0000; neighbours 6 S at 2.40 Å
S ×12 at 0.5000 0.0000 0.7583; neighbours 4 Ni at 2.22 Å, 2 Ba at 3.25 Å
S ×8 at 0.7198 0.7198 0.7198; neighbours 3 Ni at 2.23 Å, 3 Ba at 3.23 Å
S ×6 at 0.0000 0.7605 0.0000; neighbours 5 Ni at 2.25–2.40 Å
S ×1 at 0.5000 0.5000 0.5000; neighbours 6 Ba at 3.04 Å
Volume 1007.1 Å³ per formula unit, formation energy -0.859 eV/atom

---

Ba8Ni3Si43
Space group R32 (No. 155), 162 atoms in the conventional cell
Cell: a = 14.512 Å, c = 17.753 Å
Ba ×6 at 0.0000 0.0000 0.2520; neighbours 20 Si at 3.22–3.54 Å
Ba ×9 at 0.2380 0.0000 0.5000; neighbours 20 Si at 3.34–3.99 Å, 2 Ni at 3.54 Å, 2 Ba at 5.13 Å
Ba ×9 at 0.0710 0.6667 0.6667; neighbours 20 Si at 3.33–3.98 Å, 2 Ni at 3.54 Å, 2 Ba at 5.13 Å
Si ×6 at 0.0000 0.0000 0.4336; neighbours 4 Si at 2.36–2.40 Å, 4 Ba at 3.22–3.65 Å
Si ×6 at 0.0000 0.0000 0.0650; neighbours 4 Si at 2.31–2.38 Å, 4 Ba at 3.32–3.98 Å
Si ×18 at 0.2456 0.1237 0.1872; neighbours 4 Si at 2.32–2.40 Å, 4 Ba at 3.29–3.99 Å
Si ×18 at 0.7537 0.8766 0.3099; neighbours 4 Si at 2.34–2.41 Å, 4 Ba at 3.26–3.83 Å
Si ×18 at 0.1680 0.1494 0.3985; neighbours 1 Ni at 2.25 Å, 3 Si at 2.40–2.52 Å, 4 Ba at 3.33–3.74 Å
Si ×18 at 0.4999 0.1932 0.4425; neighbours 4 Si at 2.38–2.47 Å, 3 Ba at 3.39–3.56 Å
Si ×18 at 0.2430 0.0642 0.3130; neighbours 4 Si at 2.38–2.52 Å, 3 Ba at 3.35–3.44 Å
Si ×18 at 0.8578 0.5886 0.5188; neighbours 1 Ni at 2.24 Å, 3 Si at 2.40–2.47 Å, 4 Ba at 3.44–3.77 Å
Si ×9 at 0.5830 0.6667 0.6667; neighbours 4 Si at 2.41 Å, 4 Ba at 3.72 Å
Ni ×9 at 0.7504 0.0000 0.5000; neighbours 4 Si at 2.24 Å, 4 Ba at 3.54 Å
Volume 1079.4 Å³ per formula unit, formation energy -0.247 eV/atom

---

Ba2NiSi3
Space group P-62m (No. 189), 18 atoms in the conventional cell
Cell: a = 11.286 Å, c = 3.901 Å
Ba ×3 at 0.6179 0.0000 0.5000; neighbours 10 Si at 3.50–3.66 Å, 2 Ni at 3.52 Å, 5 Ba at 3.74–3.90 Å
Ba ×3 at 0.0000 0.2869 0.5000; neighbours 3 Ni at 3.24–4.05 Å, 8 Si at 3.29–3.42 Å, 5 Ba at 3.74–3.90 Å
Si ×3 at 0.8753 0.0000 0.0000; neighbours 2 Ni at 2.41 Å, 2 Si at 2.44 Å, 6 Ba at 3.42–3.50 Å
Si ×6 at 0.7815 0.3174 0.0000; neighbours 2 Ni at 2.40 Å, 2 Si at 2.42 Å, 6 Ba at 3.29–3.66 Å
Ni ×2 at 0.3333 0.6667 0.5000; neighbours 6 Si at 2.40 Å, 6 Ba at 3.52–4.05 Å
Ni ×1 at 0.0000 0.0000 0.5000; neighbours 6 Si at 2.41 Å, 3 Ba at 3.24 Å
Volume 143.4 Å³ per formula unit, formation energy -0.518 eV/atom